Lowest-energy products of mixtures of solids, 0 K (calculated, machine-learned potential)

TiCl4 + Rh: no products of lower energy found

EuBr2 + Sn: no products of lower energy found

WBr6 + YbBr3: no products of lower energy found

BCl3 + CaCl2: no products of lower energy found

B2S3 + SnS: no products of lower energy found

PBr3 + AcBr3: no products of lower energy found

Ga2S3 + Tl -> GaS + TlGaS2
Formation energies (eV): Ga2S3 -4.34; Tl 0.00; GaS -1.62; TlGaS2 -2.98.
ΔE = 1×(-1.62) + 1×(-2.98) − 1×(-4.34) − 1×(0.00) = -0.26 ± 0.2 eV

VCl5 + TiCl4: no products of lower energy found

LuCl3 + ZnCl2: no products of lower energy found

Y2O3 + ThO2: no products of lower energy found


TiCl4 + NiCl2: no products of lower energy found
FeF3 + 3 Na = Fe + 3 NaF   -175 ± 3 kcal/mol
CrBr3 + Hg2Br2: no products of lower energy found
Bi2O3 + BeO: no products of lower energy found
GeBr2 + 2 TlBr3 = GeBr4 + 2 TlBr2   -40 ± 1.8 kcal/mol
2 SbI3 + 3 RbI = Rb3Sb2I9   -8 ± 2 kcal/mol
10 InBr3 + 6 Ta = 5 In2Br3 + 3 Ta2Br5   -76 ± 18 kcal/mol
IrCl3 + AuCl3: no products of lower energy found